# Relaxed crystal structures (computed, ±3 kJ/mol per atom)

### V3O4F2
Space group P-1 (No. 2), 18 atoms in the conventional cell
Cell: a = 5.482 Å, b = 5.486 Å, c = 6.960 Å, α = 73.22 °, β = 73.22 °, γ = 75.79 °
V ×1 at 0.5000 0.5000 0.5000; neighbours 4 O at 1.91–2.00 Å, 2 F at 2.01 Å
V ×2 at 0.8759 0.7913 0.6663; neighbours 5 O at 1.75–1.95 Å, 1 F at 2.29 Å
V ×1 at 0.5000 0.5000 0.0000; neighbours 4 O at 1.96 Å, 2 F at 2.05 Å
V ×2 at 0.8287 0.8288 0.1712; neighbours 3 O at 1.90–1.96 Å, 3 F at 1.99–2.02 Å
O ×2 at 0.9312 0.9371 0.3710; neighbours 3 V at 1.92–1.95 Å
O ×2 at 0.6047 0.6047 0.6989; neighbours 3 V at 1.91–1.96 Å
O ×2 at 0.2663 0.2620 0.0369; neighbours 3 V at 1.90–1.96 Å
O ×2 at 0.1356 0.5311 0.6683; neighbours 3 V at 1.75–2.00 Å
F ×2 at 0.5385 0.1329 0.6684; neighbours 3 V at 1.99–2.29 Å
F ×2 at 0.1953 0.8027 0.9996; neighbours 3 V at 2.01–2.05 Å
Volume 94.4 Å³ per formula unit, formation energy -2347 kJ/mol

---

### V4O5F7
Space group P1 (No. 1), 16 atoms in the conventional cell
Cell: a = 5.131 Å, b = 5.285 Å, c = 7.314 Å, α = 89.54 °, β = 89.71 °, γ = 89.57 °
V ×1 at 0.4920 0.4718 0.4925; neighbours 3 O at 1.63–2.00 Å, 3 F at 1.91–2.04 Å
V ×1 at 0.4634 0.4652 0.9844; neighbours 3 O at 1.62–2.20 Å, 3 F at 1.91–2.04 Å
V ×1 at 0.0195 0.9723 0.4951; neighbours 2 O at 1.62–2.01 Å, 4 F at 1.91–2.02 Å
V ×1 at 0.9582 0.9768 0.9952; neighbours 2 O at 1.60–2.20 Å, 4 F at 1.92–1.94 Å
O ×1 at 0.7120 0.8020 0.9581; neighbours 2 V at 1.60–2.20 Å
O ×1 at 0.4223 0.4833 0.7611; neighbours 2 V at 1.65–2.00 Å
O ×1 at 0.2173 0.7367 0.4577; neighbours 2 V at 1.62–2.00 Å
O ×1 at 0.2960 0.2209 0.0462; neighbours 2 V at 1.62–2.20 Å
O ×1 at 0.2961 0.2367 0.4590; neighbours 2 V at 1.63–2.01 Å
F ×1 at 0.8989 0.0301 0.2515; neighbours 2 V at 1.91 Å
F ×1 at 0.7109 0.7839 0.5453; neighbours 2 V at 1.91–2.04 Å
F ×1 at 0.7979 0.3060 0.9573; neighbours 2 V at 1.92–1.94 Å
F ×1 at 0.8030 0.2850 0.5461; neighbours 2 V at 1.91–2.02 Å
F ×1 at 0.5996 0.5217 0.2428; neighbours 2 V at 1.92–2.04 Å
F ×1 at 0.2130 0.7154 0.0554; neighbours 2 V at 1.91–1.94 Å
F ×1 at 0.1000 0.9923 0.7523; neighbours 2 V at 1.92–1.93 Å
Volume 198.3 Å³ per formula unit, formation energy -4270 kJ/mol

---

### V3OF11
Space group P-1 (No. 2), 30 atoms in the conventional cell
Cell: a = 5.066 Å, b = 5.370 Å, c = 13.897 Å, α = 80.73 °, β = 89.68 °, γ = 89.02 °
V ×2 at 0.9577 0.6099 0.1710; neighbours 1 O at 1.59 Å, 5 F at 1.73–2.23 Å
V ×1 at 0.5000 0.5000 0.5000; neighbours 6 F at 1.72–1.93 Å
V ×2 at 0.4662 0.1352 0.1636; neighbours 5 F at 1.72–1.94 Å, 1 O at 2.16 Å
V ×1 at 0.0000 0.0000 0.5000; neighbours 6 F at 1.72–1.93 Å
O ×2 at 0.2082 0.6409 0.8015; neighbours 2 V at 1.59–2.16 Å
F ×2 at 0.2737 0.4539 0.1343; neighbours 2 V at 1.90–1.94 Å
F ×2 at 0.1017 0.6396 0.2814; neighbours 1 V at 1.74 Å
F ×2 at 0.3976 0.4766 0.6192; neighbours 1 V at 1.72 Å
F ×2 at 0.1149 0.2999 0.9512; neighbours 1 V at 1.73 Å
F ×2 at 0.6142 0.1970 0.0511; neighbours 1 V at 1.72 Å
F ×2 at 0.2008 0.3052 0.4733; neighbours 2 V at 1.93 Å
F ×2 at 0.3217 0.1646 0.8023; neighbours 2 V at 1.92 Å
F ×2 at 0.1833 0.9657 0.1338; neighbours 2 V at 1.80–2.23 Å
F ×2 at 0.7002 0.1923 0.5327; neighbours 2 V at 1.92 Å
F ×2 at 0.3981 0.1360 0.2848; neighbours 1 V at 1.72 Å
F ×2 at 0.1020 0.9570 0.6194; neighbours 1 V at 1.72 Å
Volume 186.5 Å³ per formula unit, formation energy -4022 kJ/mol